## Lowest-energy products of mixtures of solids, 0 K (computed)

CeCl3 + 3 CsCl ⟶ Cs3CeCl6   −0.36 ± 0.07 eV
Mn3N2 + GaN: no products of lower energy found
Y2Se3 + 2 Rb ⟶ Rb2Se + 2 YSe   −0.91 ± 0.3 eV
BiF3 + In ⟶ Bi + InF3   −1.52 ± 0.1 eV
US3 + Er2S3: no products of lower energy found
5 Y2Te3 + 10 Tb ⟶ 10 TbTe + Y8Te3 + 2 YTe   −4.95 ± 1.3 eV
NdCl3 + NiCl2: no products of lower energy found
SiF4 + CoF2: no products of lower energy found
LaI3 + PdI2: no products of lower energy found
MgTe + NiTe: no products of lower energy found